# Relaxed crystal structure (computed, ±5 kJ/mol per atom)

### YHSe
Space group P-6m2 (No. 187), 3 atoms in the conventional cell
Cell: a = 3.806 Å, c = 3.883 Å
Y ×1 at 0.0000 0.0000 0.5000; neighbours 3 H at 2.20 Å, 6 Se at 2.93 Å
H ×1 at 0.3333 0.6667 0.5000; neighbours 3 Y at 2.20 Å
Se ×1 at 0.6667 0.3333 0.0000; neighbours 6 Y at 2.93 Å
Volume 48.7 Å³ per formula unit, formation energy -488 kJ/mol


# Relaxed crystal structures (±0.05 eV/atom)

### SiH8
Space group Pmn2_1 (No. 31), 18 atoms in the conventional cell
Cell: a = 5.445 Å, b = 5.468 Å, c = 7.501 Å
Si ×2 at 0.5000 0.2471 0.8590; neighbours 4 H at 1.48 Å
H ×2 at 0.5000 0.4664 0.9737; neighbours 1 Si at 1.48 Å
H ×2 at 0.5000 0.0250 0.9709; neighbours 1 Si at 1.48 Å
H ×4 at 0.7214 0.2480 0.7454; neighbours 1 Si at 1.48 Å
H ×2 at 0.5000 0.2926 0.3119; neighbours 1 H at 0.74 Å
H ×2 at 0.5000 0.2333 0.4012; neighbours 1 H at 0.74 Å
H ×2 at 0.5000 0.7560 0.6488
H ×2 at 0.5000 0.6895 0.5623
Volume 111.7 Å³ per formula unit, formation energy -0.003 eV/atom

### SiH2
Space group P2_1/m (No. 11), 30 atoms in the conventional cell
Cell: a = 4.653 Å, b = 12.975 Å, c = 6.672 Å, β = 97.05 °
Si ×2 at 0.5617 0.7500 0.4285; neighbours 2 H at 1.48 Å, 2 Si at 2.34 Å
Si ×4 at 0.3117 0.6041 0.2935; neighbours 2 H at 1.48 Å, 2 Si at 2.34 Å
Si ×4 at 0.0484 0.6594 0.9897; neighbours 2 H at 1.48 Å, 2 Si at 2.35 Å
H ×4 at 0.1076 0.5682 0.4322; neighbours 1 Si at 1.48 Å
H ×2 at 0.6096 0.7500 0.6524; neighbours 1 Si at 1.48 Å
H ×4 at 0.7451 0.6221 0.9785; neighbours 1 Si at 1.48 Å
H ×4 at 0.5142 0.5190 0.2634; neighbours 1 Si at 1.48 Å
H ×4 at 0.1720 0.6186 0.8111; neighbours 1 Si at 1.48 Å
H ×2 at 0.8528 0.7500 0.3574; neighbours 1 Si at 1.49 Å
Volume 40.0 Å³ per formula unit, formation energy 0.061 eV/atom

### SiH
Space group P-3m1 (No. 164), 4 atoms in the conventional cell
Cell: a = 3.855 Å, c = 4.938 Å
Si ×2 at 0.6667 0.3333 0.9272; neighbours 1 H at 1.49 Å, 3 Si at 2.34 Å
H ×2 at 0.6667 0.3333 0.6263; neighbours 1 Si at 1.49 Å
Volume 31.8 Å³ per formula unit, formation energy 0.066 eV/atom

### Y5Si3H
Space group P6_3/mcm (No. 193), 18 atoms in the conventional cell
Cell: a = 8.409 Å, c = 6.212 Å
Y ×4 at 0.3333 0.6667 0.5000; neighbours 6 Si at 3.03 Å, 8 Y at 3.11–3.57 Å
Y ×6 at 0.7499 0.0000 0.2500; neighbours 2 H at 2.61 Å, 5 Si at 2.87–3.32 Å, 4 Y at 3.57 Å
Si ×6 at 0.3889 0.0000 0.2500; neighbours 9 Y at 2.87–3.32 Å
H ×2 at 0.0000 0.0000 0.0000; neighbours 6 Y at 2.61 Å
Volume 190.2 Å³ per formula unit, formation energy -0.799 eV/atom
Same arrangement of atoms: Pb3La5I, Ta5Si3N, La5Sn3Br, Zr5Si3N